Crystal structures (calculated, from a machine-learned potential, ±0.07 eV per atom)

Mg3Y
Space group P6_3/mmc (No. 194), 8 atoms in the conventional cell
Cell: a = 6.657 Å, c = 5.165 Å
Y ×2 at 0.6667 0.3333 0.2500; neighbours 12 Mg at 3.24–3.33 Å, 6 Y at 4.63 Å
Mg ×6 at 0.1630 0.3260 0.2500; neighbours 8 Mg at 3.19–3.40 Å, 4 Y at 3.24–3.33 Å
Volume 99.1 Å³ per formula unit, formation energy -0.37 eV per formula unit
Same arrangement of atoms: HfRu3

---

BaTh
Space group P-6m2 (No. 187), 2 atoms in the conventional cell
Cell: a = 3.731 Å, c = 6.555 Å
Ba ×1 at 0.3333 0.6667 0.5000; neighbours 6 Ba at 3.73 Å, 6 Th at 3.92 Å
Th ×1 at 0.0000 0.0000 0.0000; neighbours 6 Th at 3.73 Å, 6 Ba at 3.92 Å
Volume 79.0 Å³ per formula unit, formation energy 0.77 eV per formula unit
Same arrangement of atoms: SmHf, NaCu, NaLa, PmHf

---

YAsO4
Space group I4_1/amd (No. 141), 24 atoms in the conventional cell, origin choice 2
Cell: a = 7.034 Å, c = 6.268 Å
Y ×4 at 0.0000 0.7500 0.6250; neighbours 8 O at 2.29–2.41 Å
As ×4 at 0.5000 0.2500 0.6250; neighbours 4 O at 1.68 Å
O ×16 at 0.0000 0.4314 0.7009; neighbours 1 As at 1.68 Å, 2 Y at 2.29–2.41 Å
Volume 77.5 Å³ per formula unit, formation energy -16.63 eV per formula unit
Same arrangement of atoms: ThGeO4, NdAsO4, BaWO4, TbPO4